## Crystal structures (calculated, from a machine-learned potential, ±3 kJ/mol per atom)

CsPd2F5
Space group Imma (No. 74), 32 atoms in the conventional cell
Cell: a = 6.480 Å, b = 7.818 Å, c = 10.635 Å
Cs ×4; neighbours 11 F at 2.99–3.25 Å
Pd ×4; neighbours 4 F at 1.95 Å
Pd ×4; neighbours 6 F at 2.16 Å
F ×16; neighbours 2 Pd at 1.95–2.16 Å, 2 Cs at 2.99–3.24 Å
F ×4; neighbours 2 Pd at 2.16 Å, 3 Cs at 3.21–3.25 Å
Volume 134.7 Å³ per formula unit, formation energy -1372 kJ/mol

---

Cs3PdF6
Space group I4/mmm (No. 139), 20 atoms in the conventional cell
Cell: a = 6.607 Å, c = 9.802 Å
Cs ×4; neighbours 12 F at 3.32–3.41 Å
Cs ×2; neighbours 6 F at 2.73 Å
Pd ×2; neighbours 6 F at 1.94–2.16 Å
F ×4; neighbours 1 Pd at 2.16 Å, 5 Cs at 2.75–3.32 Å
F ×8; neighbours 1 Pd at 1.94 Å, 5 Cs at 2.73–3.41 Å
Volume 213.9 Å³ per formula unit, formation energy -2286 kJ/mol

---

Cs2RbPdF6
Space group I4/mmm (No. 139), 20 atoms in the conventional cell
Cell: a = 6.433 Å, c = 9.546 Å
Cs ×4; neighbours 12 F at 3.22–3.31 Å
Rb ×2; neighbours 6 F at 2.61 Å
Pd ×2; neighbours 6 F at 1.94–2.16 Å
F ×8; neighbours 1 Pd at 1.94 Å, 1 Rb at 2.61 Å, 4 Cs at 3.31 Å
F ×4; neighbours 1 Pd at 2.16 Å, 1 Rb at 2.62 Å, 4 Cs at 3.22 Å
Volume 197.5 Å³ per formula unit, formation energy -2319 kJ/mol

---

CsRb2PdF6
Space group I4/mmm (No. 139), 20 atoms in the conventional cell
Cell: a = 6.553 Å, c = 9.736 Å
Cs ×2; neighbours 6 F at 2.70–2.72 Å
Rb ×4; neighbours 12 F at 3.29–3.38 Å
Pd ×2; neighbours 6 F at 1.93–2.15 Å
F ×4; neighbours 1 Pd at 2.15 Å, 1 Cs at 2.72 Å, 4 Rb at 3.29 Å
F ×8; neighbours 1 Pd at 1.93 Å, 1 Cs at 2.70 Å, 4 Rb at 3.38 Å
Volume 209.1 Å³ per formula unit, formation energy -2220 kJ/mol

---

CsRb2PdF5
Space group P4/mbm (No. 127), 18 atoms in the conventional cell
Cell: a = 7.471 Å, c = 6.373 Å
Cs ×2; neighbours 10 F at 3.19–3.23 Å
Rb ×4; neighbours 8 F at 2.74–2.93 Å
Pd ×2; neighbours 4 F at 1.95 Å
F ×8; neighbours 1 Pd at 1.95 Å, 3 Rb at 2.74–2.93 Å, 2 Cs at 3.23 Å
F ×2; neighbours 4 Rb at 2.76 Å, 2 Cs at 3.19 Å
Volume 177.9 Å³ per formula unit, formation energy -2155 kJ/mol

---

Cs2PrF6
Space group P-62m (No. 189), 9 atoms in the conventional cell
Cell: a = 7.064 Å, c = 3.713 Å
Cs ×2; neighbours 9 F at 2.90–3.07 Å
Pr ×1; neighbours 9 F at 2.18–2.37 Å
F ×3; neighbours 2 Pr at 2.37 Å, 2 Cs at 2.90 Å
F ×3; neighbours 1 Pr at 2.18 Å, 4 Cs at 3.07 Å
Volume 160.5 Å³ per formula unit, formation energy -2959 kJ/mol

---

Cs2PtF6
Space group P-3m1 (No. 164), 9 atoms in the conventional cell
Cell: a = 6.164 Å, c = 4.922 Å
Cs ×2; neighbours 12 F at 3.09–3.18 Å
Pt ×1; neighbours 6 F at 1.94 Å
F ×6; neighbours 1 Pt at 1.94 Å, 4 Cs at 3.09–3.18 Å
Volume 162.0 Å³ per formula unit, formation energy -2014 kJ/mol

---

Cs2RbScF6
Space group Fm-3m (No. 225), 40 atoms in the conventional cell
Cell: a = 9.306 Å
Cs ×8; neighbours 12 F at 3.31 Å
Rb ×4; neighbours 6 F at 2.64 Å
Sc ×4; neighbours 6 F at 2.01 Å
F ×24; neighbours 1 Sc at 2.01 Å, 1 Rb at 2.64 Å, 4 Cs at 3.31 Å
Volume 201.5 Å³ per formula unit, formation energy -3461 kJ/mol